## Relaxed crystal structures (calculated, ±0.07 eV per atom)

### LiBaGd2Mo4O16
Space group Cc (No. 9), 96 atoms in the conventional cell
Cell: a = 5.139 Å, b = 12.610 Å, c = 19.200 Å, β = 93.02 °
Ba ×4 at 0.0089 0.5341 0.2535; neighbours 10 O at 2.67–3.06 Å
Li ×4 at 0.0005 0.8229 0.2532; neighbours 6 O at 2.00–2.47 Å
Gd ×4 at 0.9870 0.6397 0.4661; neighbours 8 O at 2.34–2.48 Å
Gd ×4 at 0.4904 0.8528 0.5294; neighbours 8 O at 2.32–2.51 Å
Mo ×4 at 0.5034 0.7528 0.3516; neighbours 6 O at 1.74–2.63 Å
Mo ×4 at 0.0025 0.7547 0.6495; neighbours 4 O at 1.74–1.82 Å
Mo ×4 at 0.9808 0.9317 0.4003; neighbours 5 O at 1.79–2.28 Å
Mo ×4 at 0.5113 0.5565 0.5946; neighbours 5 O at 1.75–2.55 Å
O ×4 at 0.7418 0.7065 0.2121; neighbours 1 Mo at 1.74 Å, 1 Li at 2.11 Å, 1 Ba at 2.67 Å
O ×4 at 0.7809 0.7883 0.7853; neighbours 1 Mo at 1.74 Å, 1 Li at 2.08 Å, 1 Ba at 2.69 Å
O ×4 at 0.8770 0.9177 0.1746; neighbours 1 Mo at 1.75 Å, 1 Li at 2.00 Å, 1 Ba at 2.89 Å
O ×4 at 0.6837 0.5871 0.8284; neighbours 2 Mo at 1.79–2.63 Å, 1 Li at 2.03 Å, 1 Ba at 2.73 Å
O ×4 at 0.7365 0.9851 0.0395; neighbours 1 Mo at 1.80 Å, 2 Gd at 2.41–2.43 Å
O ×4 at 0.7446 0.5203 0.9669; neighbours 1 Mo at 1.91 Å, 2 Gd at 2.33–2.37 Å
O ×4 at 0.6958 0.8584 0.3190; neighbours 2 Mo at 1.79–2.28 Å, 1 Li at 2.11 Å, 1 Ba at 2.70 Å
O ×4 at 0.8614 0.6372 0.6774; neighbours 2 Mo at 1.75–2.55 Å, 1 Li at 2.47 Å, 1 Ba at 2.69 Å
O ×4 at 0.7303 0.6477 0.3619; neighbours 1 Mo at 1.77 Å, 1 Gd at 2.34 Å, 1 Ba at 2.96 Å
O ×4 at 0.7477 0.8495 0.6372; neighbours 1 Mo at 1.78 Å, 1 Gd at 2.40 Å, 1 Ba at 2.99 Å
O ×4 at 0.7467 0.9608 0.8940; neighbours 1 Mo at 1.81 Å, 1 Gd at 2.34 Å, 1 Ba at 2.90 Å
O ×4 at 0.7325 0.5488 0.1087; neighbours 1 Mo at 1.76 Å, 1 Gd at 2.41 Å, 1 Ba at 3.06 Å
O ×4 at 0.8118 0.8219 0.4514; neighbours 2 Mo at 1.93–2.57 Å, 2 Gd at 2.32–2.48 Å
O ×4 at 0.6504 0.6664 0.5480; neighbours 1 Mo at 1.82 Å, 2 Gd at 2.42–2.51 Å
O ×4 at 0.6601 0.7641 0.0678; neighbours 1 Mo at 1.82 Å, 2 Gd at 2.39–2.43 Å
O ×4 at 0.8140 0.7399 0.9295; neighbours 1 Mo at 1.83 Å, 2 Gd at 2.38 Å
Volume 310.6 Å³ per formula unit, formation energy -63.53 eV per formula unit

### Gd2Fe3Al
Space group R-3m (No. 166), 18 atoms in the conventional cell
Cell: a = 5.273 Å, c = 12.958 Å
Gd ×6 at 0.0000 0.0000 0.6225; neighbours 9 Fe at 3.08–3.13 Å, 3 Al at 3.10 Å, 4 Gd at 3.17–3.25 Å
Al ×3 at 0.6667 0.3333 0.3333; neighbours 6 Fe at 2.64 Å, 6 Gd at 3.10 Å
Fe ×9 at 0.5000 0.5000 0.5000; neighbours 4 Fe at 2.64 Å, 2 Al at 2.64 Å, 6 Gd at 3.08–3.13 Å
Volume 104.0 Å³ per formula unit, formation energy -0.86 eV per formula unit
Same arrangement of atoms: Ce2Ru3Ni, Er2Mn3Ga, Li2Cu3Ge, Sc2Co3Al

### MgSm2
Space group Cmcm (No. 63), 12 atoms in the conventional cell
Cell: a = 3.731 Å, b = 17.153 Å, c = 5.516 Å
Sm ×4 at 0.5000 0.4110 0.2500; neighbours 6 Mg at 3.30–3.35 Å, 8 Sm at 3.64–4.12 Å
Sm ×4 at 0.5000 0.7287 0.2500; neighbours 2 Mg at 3.30 Å, 10 Sm at 3.41–3.73 Å
Mg ×4 at 0.0000 0.5697 0.2500; neighbours 8 Sm at 3.30–3.35 Å
Volume 88.3 Å³ per formula unit, formation energy -0.19 eV per formula unit

### ZnLaCrVO6
Space group Pc (No. 7), 20 atoms in the conventional cell
Cell: a = 5.297 Å, b = 5.472 Å, c = 9.256 Å, β = 124.72 °
La ×2 at 0.2386 0.7878 0.2478; neighbours 12 O at 2.35–3.26 Å
V ×2 at 0.4952 0.7210 0.9975; neighbours 6 O at 1.74–2.12 Å
Zn ×2 at 0.7349 0.1637 0.2499; neighbours 4 O at 1.98–2.24 Å
Cr ×2 at 0.9984 0.7428 0.5012; neighbours 6 O at 1.92–2.02 Å
O ×2 at 0.6832 0.2421 0.7482; neighbours 1 V at 1.95 Å, 1 Cr at 1.96 Å, 1 Zn at 2.24 Å, 2 La at 2.36–2.95 Å
O ×2 at 0.8279 0.5372 0.0406; neighbours 1 V at 1.86 Å, 1 Cr at 1.92 Å, 2 La at 2.35–3.26 Å
O ×2 at 0.2563 0.5206 0.4660; neighbours 1 V at 1.74 Å, 1 Cr at 1.99 Å, 2 La at 2.45–3.15 Å
O ×2 at 0.7443 0.0497 0.0473; neighbours 1 Cr at 1.98 Å, 1 Zn at 2.00 Å, 1 V at 2.12 Å, 2 La at 2.61–2.68 Å
O ×2 at 0.1503 0.0468 0.4498; neighbours 1 Zn at 2.01 Å, 1 Cr at 2.02 Å, 1 V at 2.06 Å, 2 La at 2.59–2.68 Å
O ×2 at 0.3710 0.7647 0.7516; neighbours 1 Zn at 1.98 Å, 1 V at 1.99 Å, 1 Cr at 2.02 Å, 2 La at 2.54–3.10 Å
Volume 110.3 Å³ per formula unit, formation energy -26.27 eV per formula unit

### AcAl3
Space group P6_3/mmc (No. 194), 8 atoms in the conventional cell
Cell: a = 6.894 Å, c = 4.620 Å
Ac ×2 at 0.3333 0.6667 0.7500; neighbours 12 Al at 3.33–3.47 Å, 8 Ac at 4.60–4.62 Å
Al ×6 at 0.1328 0.2657 0.2500; neighbours 6 Al at 2.75–2.80 Å, 4 Ac at 3.33–3.47 Å
Volume 95.1 Å³ per formula unit, formation energy -1.65 eV per formula unit
Same arrangement of atoms: PmCu3, CsHg3

### CN6Cl
Space group P2_1/m (No. 11), 16 atoms in the conventional cell
Cell: a = 6.483 Å, b = 5.672 Å, c = 7.703 Å, β = 93.26 °
C ×2 at 0.2358 0.2500 0.0146; neighbours 2 N at 1.31–1.39 Å, 1 Cl at 1.71 Å
N ×2 at 0.2476 0.2500 0.8455; neighbours 1 N at 1.13 Å, 1 C at 1.31 Å
N ×2 at 0.0378 0.2500 0.0739; neighbours 1 N at 1.19 Å, 1 C at 1.39 Å
N ×2 at 0.7791 0.2500 0.6581; neighbours 1 N at 1.10 Å
N ×2 at 0.2608 0.2500 0.6998; neighbours 1 N at 1.13 Å
N ×2 at 0.9963 0.2500 0.2227; neighbours 1 N at 1.19 Å
N ×2 at 0.6884 0.2500 0.5333; neighbours 1 N at 1.10 Å
Cl ×2 at 0.4590 0.2500 0.1443; neighbours 1 C at 1.71 Å
Volume 141.4 Å³ per formula unit, formation energy 5.34 eV per formula unit